# Relaxed crystal structures (computed, ±0.7 kcal/mol per atom)

### CeVO4
Space group P2_1/c (No. 14), 24 atoms in the conventional cell
Cell: a = 6.653 Å, b = 7.198 Å, c = 8.278 Å, β = 125.79 °
Ce ×4 at 0.8258 0.8451 0.2245; neighbours 10 O at 2.46–3.32 Å
V ×4 at 0.3153 0.6640 0.7000; neighbours 4 O at 1.69–1.73 Å
O ×4 at 0.8214 0.9956 0.7457; neighbours 1 V at 1.73 Å, 2 Ce at 2.46–2.49 Å
O ×4 at 0.1110 0.8459 0.6121; neighbours 1 V at 1.71 Å, 3 Ce at 2.51–2.90 Å
O ×4 at 0.6142 0.7199 0.8858; neighbours 1 V at 1.70 Å, 2 Ce at 2.46–2.49 Å
O ×4 at 0.3455 0.8956 0.0173; neighbours 1 V at 1.69 Å, 3 Ce at 2.47–3.32 Å
Volume 80.4 Å³ per formula unit, formation energy -440 kcal/mol

---

### Ba2YInTe5
Space group Cmc2_1 (No. 36), 36 atoms in the conventional cell
Cell: a = 4.508 Å, b = 20.048 Å, c = 14.080 Å
Ba ×4 at 0.0000 0.3691 0.1846; neighbours 8 Te at 3.46–4.04 Å, 3 Y at 4.47–4.84 Å, 4 Ba at 4.51–5.35 Å
Ba ×4 at 0.0000 0.3812 0.8177; neighbours 8 Te at 3.44–3.84 Å, 2 In at 4.40 Å, 4 Ba at 4.51–5.35 Å, 3 Y at 4.72–5.06 Å
Y ×4 at 0.0000 0.2907 0.4821; neighbours 6 Te at 2.98–3.24 Å, 2 In at 3.99 Å, 6 Ba at 4.47–5.06 Å, 2 Y at 4.51 Å
In ×4 at 0.0000 0.0559 0.0651; neighbours 4 Te at 2.71–2.87 Å, 2 Y at 3.99 Å, 2 Ba at 4.40 Å
Te ×4 at 0.0000 0.1427 0.4991; neighbours 1 Y at 2.98 Å, 4 Ba at 3.44–3.46 Å
Te ×4 at 0.0000 0.2083 0.8382; neighbours 2 Y at 3.03 Å, 3 Ba at 3.48 Å
Te ×4 at 0.0000 0.1901 0.1355; neighbours 1 In at 2.87 Å, 2 Y at 3.14 Å, 3 Ba at 3.65–3.70 Å
Te ×4 at 0.5000 0.4956 0.2377; neighbours 1 In at 2.71 Å, 4 Ba at 3.48–3.53 Å
Te ×4 at 0.0000 0.4503 0.4474; neighbours 2 In at 2.80 Å, 1 Y at 3.24 Å, 2 Ba at 3.84–4.04 Å
Volume 318.1 Å³ per formula unit, formation energy -324 kcal/mol

---

### LiCo5O3F5
Space group Cm (No. 8), 28 atoms in the conventional cell
Cell: a = 10.535 Å, b = 5.971 Å, c = 6.006 Å, β = 124.72 °
Li ×2 at 0.1117 0.5000 0.3583; neighbours 1 O at 1.94 Å, 5 F at 2.04–2.20 Å
Co ×4 at 0.3737 0.7631 0.3618; neighbours 3 O at 1.97–2.01 Å, 3 F at 2.17–2.20 Å
Co ×2 at 0.4792 0.5000 0.0094; neighbours 1 O at 1.89 Å, 3 F at 1.98 Å
Co ×2 at 0.1245 0.5000 0.8723; neighbours 2 O at 1.96–1.97 Å, 4 F at 2.12–2.14 Å
Co ×2 at 0.2783 0.0000 0.7707; neighbours 2 O at 1.87–1.92 Å, 2 F at 2.02 Å
O ×2 at 0.3992 0.0000 0.6230; neighbours 4 Co at 1.92–2.01 Å
O ×2 at 0.3510 0.5000 0.1353; neighbours 4 Co at 1.89–2.00 Å
O ×2 at 0.3881 0.0000 0.1494; neighbours 3 Co at 1.87–1.97 Å, 1 Li at 1.94 Å
F ×4 at 0.1280 0.2593 0.6165; neighbours 3 Co at 2.02–2.20 Å, 1 Li at 2.05 Å
F ×4 at 0.1243 0.2565 0.1334; neighbours 3 Co at 1.98–2.17 Å, 1 Li at 2.04 Å
F ×2 at 0.3662 0.5000 0.6083; neighbours 3 Co at 1.99–2.19 Å, 1 Li at 2.20 Å
Volume 155.3 Å³ per formula unit, formation energy -610 kcal/mol

* * *

# Relaxed crystal structures (±0.05 eV per atom)

### Mg15La
Space group P-6m2 (No. 187), 16 atoms in the conventional cell
Cell: a = 6.565 Å, c = 10.349 Å
La ×1; neighbours 12 Mg at 3.28 Å
Mg ×1; neighbours 12 Mg at 3.15–3.28 Å
Mg ×3; neighbours 10 Mg at 3.13–3.44 Å, 2 La at 3.28 Å
Mg ×3; neighbours 12 Mg at 3.15–3.33 Å
Mg ×6; neighbours 11 Mg at 3.15–3.31 Å, 1 La at 3.28 Å
Mg ×2; neighbours 12 Mg at 3.17–3.29 Å
Volume 386.3 Å³ per formula unit, formation energy 0.09 eV per formula unit

---

### BiSe
Space group P-3m1 (No. 164), 12 atoms in the conventional cell
Cell: a = 4.201 Å, c = 22.795 Å
Bi ×2; neighbours 3 Se at 3.43 Å
Bi ×2; neighbours 6 Se at 2.89–3.04 Å
Bi ×2; neighbours 6 Se at 2.86–3.09 Å
Se ×2; neighbours 6 Bi at 2.89–3.43 Å
Se ×2; neighbours 6 Bi at 3.04–3.09 Å
Se ×2; neighbours 3 Bi at 2.86 Å
Volume 58.1 Å³ per formula unit, formation energy -0.53 eV per formula unit

---

### TbPd2Cd
Space group Fm-3m (No. 225), 16 atoms in the conventional cell
Cell: a = 6.694 Å
Tb ×4; neighbours 8 Pd at 2.90 Å, 6 Cd at 3.35 Å, 12 Tb at 4.73 Å
Cd ×4; neighbours 8 Pd at 2.90 Å, 6 Tb at 3.35 Å
Pd ×8; neighbours 4 Cd at 2.90 Å, 4 Tb at 2.90 Å, 6 Pd at 3.35 Å
Volume 75.0 Å³ per formula unit, formation energy -3.08 eV per formula unit

---

### LiEuP4O12
Space group C2/c (No. 15), 72 atoms in the conventional cell
Cell: a = 16.267 Å, b = 7.002 Å, c = 9.624 Å, β = 126.10 °
Li ×4; neighbours 4 O at 1.94–1.96 Å
Eu ×4; neighbours 8 O at 2.33–2.53 Å
P ×8; neighbours 4 O at 1.48–1.59 Å
P ×8; neighbours 4 O at 1.48–1.60 Å
O ×8; neighbours 2 P at 1.58 Å
O ×8; neighbours 1 P at 1.48 Å, 1 Eu at 2.33 Å
O ×8; neighbours 1 P at 1.48 Å, 1 Eu at 2.39 Å
O ×8; neighbours 1 P at 1.49 Å, 1 Li at 1.96 Å, 1 Eu at 2.53 Å
O ×8; neighbours 2 P at 1.58 Å
O ×8; neighbours 1 P at 1.49 Å, 1 Li at 1.94 Å, 1 Eu at 2.44 Å
Volume 221.4 Å³ per formula unit, formation energy -49.23 eV per formula unit

---

### Rh4U12Se31
Space group Imm2 (No. 44), 94 atoms in the conventional cell
Cell: a = 13.590 Å, b = 13.746 Å, c = 13.695 Å
U ×4; neighbours 8 Se at 2.85–2.99 Å
U ×4; neighbours 8 Se at 2.86–2.95 Å
U ×8; neighbours 8 Se at 2.84–2.98 Å
U ×4; neighbours 9 Se at 2.88–3.07 Å
U ×4; neighbours 8 Se at 2.82–2.96 Å
Rh ×8; neighbours 6 Se at 2.48–2.52 Å
Se ×8; neighbours 1 Rh at 2.49 Å, 3 U at 2.90–2.99 Å
Se ×8; neighbours 1 Rh at 2.48 Å, 3 U at 2.89–3.02 Å
Se ×2; neighbours 4 U at 2.86–2.89 Å
Se ×4; neighbours 4 U at 2.82–2.85 Å
Se ×8; neighbours 1 Rh at 2.52 Å, 3 U at 2.88–2.95 Å
Se ×8; neighbours 1 Rh at 2.49 Å, 3 U at 2.88–2.98 Å
Se ×8; neighbours 1 Rh at 2.49 Å, 3 U at 2.91–3.07 Å
Se ×4; neighbours 4 U at 2.84–2.90 Å
Se ×8; neighbours 1 Rh at 2.50 Å, 3 U at 2.89–2.92 Å
Se ×2; neighbours 2 U at 3.01 Å
Se ×2; neighbours 4 U at 2.83–2.92 Å
Volume 1279.1 Å³ per formula unit, formation energy -61.57 eV per formula unit

---

### CoMnS
Space group F-43m (No. 216), 12 atoms in the conventional cell
Cell: a = 5.460 Å
Mn ×4; neighbours 4 Co at 2.36 Å, 6 S at 2.73 Å
Co ×4; neighbours 4 Mn at 2.36 Å, 4 S at 2.36 Å
S ×4; neighbours 4 Co at 2.36 Å, 6 Mn at 2.73 Å
Volume 40.7 Å³ per formula unit, formation energy -0.57 eV per formula unit